## Crystal structures (calculated, ±0.03 eV per atom)

Be4Pr9O20
Space group P1 (No. 1), 33 atoms in the conventional cell
Cell: a = 6.410 Å, b = 6.945 Å, c = 9.256 Å, α = 89.71 °, β = 88.25 °, γ = 89.33 °
Pr ×1 at 0.1005 0.2010 0.8218; neighbours 9 O at 2.35–2.80 Å
Pr ×1 at 0.0978 0.5053 0.5185; neighbours 8 O at 2.11–3.15 Å
Pr ×1 at 0.3956 0.5092 0.0318; neighbours 8 O at 2.09–2.76 Å
Pr ×1 at 0.4162 0.1728 0.3405; neighbours 9 O at 2.28–2.82 Å
Pr ×1 at 0.5665 0.6547 0.6706; neighbours 9 O at 2.27–2.97 Å
Pr ×1 at 0.6057 0.0089 0.9397; neighbours 8 O at 2.15–2.73 Å
Pr ×1 at 0.8840 0.9948 0.5071; neighbours 8 O at 2.08–3.21 Å
Pr ×1 at 0.9090 0.2568 0.1745; neighbours 9 O at 2.26–2.86 Å
Pr ×1 at 0.9095 0.7345 0.1691; neighbours 9 O at 2.39–2.71 Å
Be ×1 at 0.2002 0.9896 0.0979; neighbours 4 O at 1.54–1.75 Å
Be ×1 at 0.3229 0.9771 0.6069; neighbours 4 O at 1.60–1.67 Å
Be ×1 at 0.6667 0.4936 0.3893; neighbours 4 O at 1.59–1.71 Å
Be ×1 at 0.8355 0.5045 0.8943; neighbours 4 O at 1.62–1.70 Å
O ×1 at 0.0262 0.4877 0.0041; neighbours 1 Be at 1.62 Å, 4 Pr at 2.36–2.65 Å
O ×1 at 0.1007 0.0079 0.2755; neighbours 1 Be at 1.75 Å, 4 Pr at 2.32–2.52 Å
O ×1 at 0.1453 0.4497 0.2753; neighbours 5 Pr at 2.26–2.76 Å
O ×1 at 0.1792 0.7896 0.5689; neighbours 1 Be at 1.65 Å, 3 Pr at 2.11–2.83 Å
O ×1 at 0.1757 0.1685 0.5661; neighbours 1 Be at 1.67 Å, 4 Pr at 2.32–2.56 Å
O ×1 at 0.3201 0.1818 0.0588; neighbours 1 Be at 1.58 Å, 5 Pr at 2.34–2.86 Å
O ×1 at 0.3120 0.7931 0.0827; neighbours 1 Be at 1.54 Å, 3 Pr at 2.09–2.73 Å
O ×1 at 0.3498 0.4615 0.8034; neighbours 4 Pr at 2.17–3.15 Å
O ×1 at 0.3762 0.9693 0.7761; neighbours 1 Be at 1.61 Å, 3 Pr at 2.16–2.67 Å
O ×1 at 0.4554 0.4705 0.4823; neighbours 1 Be at 1.59 Å, 3 Pr at 2.30–2.47 Å
O ×1 at 0.5336 0.9628 0.5110; neighbours 1 Be at 1.60 Å, 3 Pr at 2.26–2.60 Å
O ×1 at 0.6416 0.4807 0.2162; neighbours 1 Be at 1.62 Å, 4 Pr at 2.33–2.82 Å
O ×1 at 0.6753 0.0173 0.1969; neighbours 5 Pr at 2.26–3.21 Å
O ×1 at 0.7143 0.3000 0.9514; neighbours 1 Be at 1.70 Å, 4 Pr at 2.15–2.80 Å
O ×1 at 0.6801 0.6835 0.9333; neighbours 1 Be at 1.62 Å, 4 Pr at 2.30–2.70 Å
O ×1 at 0.8170 0.6720 0.4338; neighbours 1 Be at 1.64 Å, 4 Pr at 2.29–2.68 Å
O ×1 at 0.8039 0.2851 0.4169; neighbours 1 Be at 1.71 Å, 4 Pr at 2.24–2.73 Å
O ×1 at 0.8252 0.9968 0.7290; neighbours 4 Pr at 2.08–2.97 Å
O ×1 at 0.8901 0.4790 0.7222; neighbours 1 Be at 1.63 Å, 3 Pr at 2.28–2.53 Å
O ×1 at 0.9829 0.9994 0.0111; neighbours 1 Be at 1.63 Å, 4 Pr at 2.35–2.53 Å
Volume 411.8 Å³ per formula unit, formation energy -107.35 eV per formula unit

RbDyMo2O8
Space group C2/c (No. 15), 48 atoms in the conventional cell
Cell: a = 10.589 Å, b = 10.317 Å, c = 7.654 Å, β = 130.76 °
Rb ×4 at 0.0000 0.1939 0.2500; neighbours 12 O at 2.79–3.23 Å
Dy ×4 at 0.0000 0.7692 0.2500; neighbours 8 O at 2.26–2.62 Å
Mo ×8 at 0.8054 0.4994 0.2623; neighbours 6 O at 1.74–2.42 Å
O ×8 at 0.8122 0.4225 0.0660; neighbours 2 Mo at 1.74–2.42 Å, 2 Rb at 2.79 Å
O ×8 at 0.2698 0.6585 0.3722; neighbours 1 Mo at 1.82 Å, 2 Dy at 2.38–2.62 Å, 1 Rb at 3.15 Å
O ×8 at 0.0253 0.6080 0.4709; neighbours 2 Mo at 1.96–2.09 Å, 1 Dy at 2.26 Å, 1 Rb at 3.09 Å
O ×8 at 0.6279 0.4249 0.1959; neighbours 1 Mo at 1.77 Å, 1 Dy at 2.31 Å, 2 Rb at 2.99–3.23 Å
Volume 158.3 Å³ per formula unit, formation energy -30.80 eV per formula unit

MgScSe3
Space group R-3 (No. 148), 30 atoms in the conventional cell
Cell: a = 6.735 Å, c = 17.758 Å
Mg ×6 at 0.3333 0.6667 0.8187; neighbours 6 Se at 2.61–2.77 Å
Sc ×6 at 0.6667 0.3333 0.6728; neighbours 6 Se at 2.64–2.69 Å
Se ×18 at 0.3397 0.3481 0.9161; neighbours 2 Mg at 2.61–2.77 Å, 2 Sc at 2.64–2.69 Å
Volume 116.3 Å³ per formula unit, formation energy -6.78 eV per formula unit
Same arrangement of atoms: NiMnO3, CoNiO3, MgTmSe3, NaMnCl3